Crystal structure (computed, from a machine-learned potential, ±0.7 kcal/mol per atom)

### Li3NiFe3O8
Space group R-3m (No. 166), 45 atoms in the conventional cell
Cell: a = 5.814 Å, c = 14.329 Å
Li ×9 at 0.3333 0.1667 0.1667; neighbours 6 O at 2.11 Å
Fe ×9 at 0.6667 0.8333 0.3333; neighbours 6 O at 2.00–2.03 Å
Ni ×3 at 0.0000 0.0000 0.0000; neighbours 6 O at 1.89 Å
O ×6 at 0.6667 0.3333 0.0759; neighbours 3 Fe at 2.00 Å, 3 Li at 2.12 Å
O ×18 at 0.6884 0.8442 0.0730; neighbours 1 Ni at 1.89 Å, 2 Fe at 2.03 Å, 2 Li at 2.11 Å
Volume 139.8 Å³ per formula unit, formation energy -600 kcal/mol
Same arrangement of atoms: Li3Cr3TiO8, Li3Co3TiO8, Li3Co3CuO8, Li3Co3NiO8